## Relaxed crystal structures (calculated, from a machine-learned potential, ±0.05 eV per atom)

CsBr
Space group Pm-3m (No. 221), 2 atoms in the conventional cell
Cell: a = 4.237 Å
Cs ×1 at 0.5000 0.5000 0.5000; neighbours 8 Br at 3.67 Å
Br ×1 at 0.0000 0.0000 0.0000; neighbours 8 Cs at 3.67 Å
Volume 76.1 Å³ per formula unit, formation energy -4.15 eV per formula unit

V2WOs
Space group Pm (No. 6), 4 atoms in the conventional cell
Cell: a = 2.691 Å, b = 4.274 Å, c = 4.997 Å, β = 100.94 °
V ×1 at 0.1306 0.5000 0.2458; neighbours 4 W at 2.59–3.10 Å, 6 V at 2.59–3.03 Å, 4 Os at 2.63–3.03 Å
V ×1 at 0.3755 0.0000 0.0072; neighbours 4 Os at 2.55–3.11 Å, 6 V at 2.59–3.03 Å, 4 W at 2.63–3.06 Å
Os ×1 at 0.8772 0.0000 0.4951; neighbours 8 V at 2.55–3.11 Å, 4 W at 2.65–3.03 Å, 2 Os at 2.69 Å
W ×1 at 0.6167 0.5000 0.7519; neighbours 8 V at 2.59–3.10 Å, 4 Os at 2.65–3.03 Å, 2 W at 2.69 Å
Volume 56.4 Å³ per formula unit, formation energy -0.70 eV per formula unit

LiZrN2
Space group P3m1 (No. 156), 4 atoms in the conventional cell
Cell: a = 3.282 Å, c = 5.326 Å
Li ×1 at 0.3333 0.6667 0.4685; neighbours 4 N at 1.96–2.22 Å
Zr ×1 at 0.6667 0.3333 0.0261; neighbours 6 N at 2.15–2.24 Å
N ×1 at 0.3333 0.6667 0.8366; neighbours 1 Li at 1.96 Å, 3 Zr at 2.15 Å
N ×1 at 0.0000 0.0000 0.2518; neighbours 3 Li at 2.22 Å, 3 Zr at 2.24 Å
Volume 49.7 Å³ per formula unit, formation energy -3.30 eV per formula unit

NiSm3AlS7
Space group P6_3 (No. 173), 24 atoms in the conventional cell
Cell: a = 9.694 Å, c = 6.075 Å
Sm ×6 at 0.1495 0.3751 0.7317; neighbours 8 S at 2.78–3.71 Å
Al ×2 at 0.3333 0.6667 0.1567; neighbours 4 S at 2.21–2.24 Å
Ni ×2 at 0.0000 0.0000 0.5476; neighbours 6 S at 2.43–2.51 Å
S ×6 at 0.0953 0.2314 0.3083; neighbours 2 Ni at 2.43–2.51 Å, 4 Sm at 2.78–3.71 Å
S ×6 at 0.4281 0.5201 0.0065; neighbours 1 Al at 2.24 Å, 3 Sm at 2.79–2.97 Å
S ×2 at 0.3333 0.6667 0.5204; neighbours 1 Al at 2.21 Å, 3 Sm at 2.79 Å
Volume 247.2 Å³ per formula unit, formation energy -22.44 eV per formula unit

La14Mn13O42
Space group R-3 (No. 148), 207 atoms in the conventional cell
Cell: a = 14.603 Å, c = 13.231 Å
La ×18 at 0.3802 0.4760 0.5830; neighbours 12 O at 2.42–3.15 Å
La ×18 at 0.8172 0.7716 0.5796; neighbours 12 O at 2.41–3.20 Å
La ×6 at 0.0000 0.0000 0.2648; neighbours 12 O at 2.44–3.10 Å
Mn ×18 at 0.4290 0.2864 0.4995; neighbours 6 O at 1.94–1.97 Å
Mn ×3 at 0.0000 0.0000 0.0000; neighbours 6 O at 1.97 Å
Mn ×18 at 0.8064 0.7603 0.3319; neighbours 6 O at 1.85–1.99 Å
O ×18 at 0.5543 0.3345 0.4151; neighbours 2 Mn at 1.95–1.97 Å, 4 La at 2.43–3.08 Å
O ×18 at 0.3614 0.9866 0.5834; neighbours 2 Mn at 1.93–1.97 Å, 4 La at 2.49–3.15 Å
O ×18 at 0.8422 0.0827 0.2464; neighbours 2 Mn at 1.97 Å, 4 La at 2.44–3.10 Å
O ×18 at 0.8078 0.6479 0.4147; neighbours 2 Mn at 1.96–1.98 Å, 4 La at 2.42–3.10 Å
O ×18 at 0.1891 0.1236 0.7510; neighbours 2 Mn at 1.94–1.99 Å, 4 La at 2.44–3.20 Å
O ×18 at 0.9347 0.6970 0.5825; neighbours 2 Mn at 1.95–1.97 Å, 4 La at 2.45–3.08 Å
O ×18 at 0.8645 0.9550 0.5880; neighbours 1 Mn at 1.85 Å, 4 La at 2.41–2.90 Å
Volume 814.5 Å³ per formula unit, formation energy -205.99 eV per formula unit

C5H4O2
Space group P-1 (No. 2), 22 atoms in the conventional cell
Cell: a = 4.538 Å, b = 5.774 Å, c = 8.137 Å, α = 82.18 °, β = 81.40 °, γ = 69.31 °
H ×2 at 0.9496 0.9281 0.3806; neighbours 1 C at 1.08 Å
H ×2 at 0.4313 0.1448 0.3811; neighbours 1 C at 1.08 Å
H ×2 at 0.7054 0.7329 0.9630; neighbours 1 C at 1.09 Å
H ×2 at 0.7878 0.9128 0.0988; neighbours 1 C at 1.09 Å
C ×2 at 0.9702 0.7416 0.4334; neighbours 1 H at 1.08 Å, 2 C at 1.39 Å
C ×2 at 0.2434 0.2988 0.4348; neighbours 1 H at 1.08 Å, 2 C at 1.39 Å
C ×2 at 0.4548 0.5767 0.2306; neighbours 2 O at 1.21–1.34 Å, 1 C at 1.49 Å
C ×2 at 0.2150 0.5402 0.3685; neighbours 3 C at 1.39–1.49 Å
C ×2 at 0.6005 0.8816 0.0448; neighbours 2 H at 1.09 Å, 1 O at 1.44 Å, 1 C at 1.51 Å
O ×2 at 0.3881 0.8170 0.1770; neighbours 2 C at 1.34–1.44 Å
O ×2 at 0.6810 0.4100 0.1756; neighbours 1 C at 1.21 Å
Volume 98.2 Å³ per formula unit, formation energy -4.19 eV per formula unit

Li4Co3SbO8
Space group C2/m (No. 12), 32 atoms in the conventional cell
Cell: a = 10.178 Å, b = 5.981 Å, c = 5.914 Å, β = 124.60 °
Li ×2 at 0.0000 0.5000 0.0000; neighbours 6 O at 2.21 Å
Li ×4 at 0.7500 0.7500 0.5000; neighbours 6 O at 2.08–2.17 Å
Li ×2 at 0.0000 0.0000 0.0000; neighbours 6 O at 2.11–2.28 Å
Co ×4 at 0.7500 0.2500 0.0000; neighbours 6 O at 2.05–2.12 Å
Co ×2 at 0.0000 0.5000 0.5000; neighbours 6 O at 1.91–2.10 Å
Sb ×2 at 0.5000 0.5000 0.5000; neighbours 6 O at 1.98 Å
O ×4 at 0.7720 0.5000 0.2569; neighbours 3 Co at 1.91–2.05 Å, 3 Li at 2.17–2.28 Å
O ×8 at 0.9977 0.2369 0.7334; neighbours 1 Sb at 1.99 Å, 3 Li at 2.08–2.22 Å, 2 Co at 2.10–2.12 Å
O ×4 at 0.2639 0.5000 0.2611; neighbours 1 Sb at 1.98 Å, 2 Co at 2.10 Å, 3 Li at 2.12–2.21 Å
Volume 148.2 Å³ per formula unit, formation energy -28.29 eV per formula unit

Sc3AlC
Space group Pm-3m (No. 221), 5 atoms in the conventional cell
Cell: a = 4.489 Å
Sc ×3 at 0.5000 0.0000 0.0000; neighbours 2 C at 2.24 Å, 4 Al at 3.17 Å, 8 Sc at 3.17 Å
Al ×1 at 0.5000 0.5000 0.5000; neighbours 12 Sc at 3.17 Å
C ×1 at 0.0000 0.0000 0.0000; neighbours 6 Sc at 2.24 Å
Volume 90.5 Å³ per formula unit, formation energy -3.44 eV per formula unit

---

## Relaxed crystal structures (±0.04 eV/atom)

### Zn4FeS5
Space group R3m (No. 160), 30 atoms in the conventional cell
Cell: a = 3.820 Å, c = 46.871 Å
Zn ×3 at 0.6667 0.3333 0.3330; neighbours 4 S at 2.34 Å
Zn ×3 at 0.3333 0.6667 0.2666; neighbours 4 S at 2.34 Å
Zn ×3 at 0.0000 0.0000 0.2001; neighbours 4 S at 2.34 Å
Zn ×3 at 0.6667 0.3333 0.1337; neighbours 4 S at 2.34 Å
Fe ×3 at 0.3333 0.6667 0.0666; neighbours 4 S at 2.35 Å
S ×3 at 0.6667 0.3333 0.2831; neighbours 4 Zn at 2.34 Å
S ×3 at 0.3333 0.6667 0.2167; neighbours 4 Zn at 2.34 Å
S ×3 at 0.0000 0.0000 0.1502; neighbours 4 Zn at 2.34 Å
S ×3 at 0.6667 0.3333 0.0838; neighbours 1 Zn at 2.34 Å, 3 Fe at 2.35 Å
S ×3 at 0.3333 0.6667 0.0164; neighbours 3 Zn at 2.34 Å, 1 Fe at 2.36 Å
Volume 197.5 Å³ per formula unit, formation energy -0.925 eV/atom
Same arrangement of atoms: Zn4MnSe5, Zn4FeSe5, Zn4CdSe5, InGa4Sb5

### Pu2Te3
Space group I-42d (No. 122), 80 atoms in the conventional cell
Cell: a = 9.272 Å, c = 28.023 Å
Pu ×16 at 0.7443 0.8718 0.5403; neighbours 8 Te at 3.10–3.36 Å, 7 Pu at 4.28–4.45 Å
Pu ×8 at 0.5000 0.0000 0.0823; neighbours 8 Te at 3.11–3.32 Å, 8 Pu at 4.28–4.45 Å
Pu ×8 at 0.8799 0.2500 0.1250; neighbours 8 Te at 3.12–3.35 Å, 6 Pu at 4.28–4.39 Å
Te ×16 at 0.4267 0.6743 0.0669; neighbours 6 Pu at 3.13–3.36 Å
Te ×16 at 0.1785 0.0745 0.1025; neighbours 5 Pu at 3.10–3.32 Å
Te ×16 at 0.9214 0.1777 0.2338; neighbours 5 Pu at 3.10–3.30 Å
Volume 150.6 Å³ per formula unit, formation energy -1.447 eV/atom
Same arrangement of atoms: Ce2Te3, La2Te3, U2Te3, Pr2Te3

### CaBePO4F
Space group P2_1/c (No. 14), 32 atoms in the conventional cell
Cell: a = 4.722 Å, b = 7.641 Å, c = 9.689 Å, β = 91.21 °
Ca ×4 at 0.0045 0.3877 0.1707; neighbours 6 O at 2.34–2.64 Å, 2 F at 2.38–2.48 Å
Be ×4 at 0.4554 0.0861 0.1614; neighbours 1 F at 1.55 Å, 3 O at 1.59–1.65 Å
P ×4 at 0.5237 0.2289 0.4185; neighbours 4 O at 1.51–1.55 Å
O ×4 at 0.6832 0.8452 0.6937; neighbours 1 P at 1.55 Å, 1 Be at 1.65 Å, 2 Ca at 2.56–2.64 Å
O ×4 at 0.3392 0.8915 0.1466; neighbours 1 P at 1.54 Å, 1 Be at 1.59 Å, 1 Ca at 2.43 Å
O ×4 at 0.3473 0.2825 0.5429; neighbours 1 P at 1.54 Å, 1 Be at 1.60 Å, 1 Ca at 2.44 Å
O ×4 at 0.7524 0.3996 0.9604; neighbours 1 P at 1.51 Å, 2 Ca at 2.34–2.37 Å
F ×4 at 0.2162 0.5937 0.3256; neighbours 1 Be at 1.55 Å, 2 Ca at 2.38–2.48 Å
Volume 87.4 Å³ per formula unit, formation energy -3.287 eV/atom

### Na4MgLaP3O12
Space group R3c (No. 161), 126 atoms in the conventional cell
Cell: a = 9.344 Å, c = 20.660 Å
Na ×18 at 0.6379 0.0206 0.2487; neighbours 7 O at 2.20–2.96 Å
Na ×6 at 0.3333 0.6667 0.1735; neighbours 6 O at 2.40–2.48 Å
La ×6 at 0.3333 0.6667 0.3434; neighbours 9 O at 2.35–3.02 Å
Mg ×6 at 0.3333 0.6667 0.0197; neighbours 6 O at 2.10–2.15 Å
P ×18 at 0.3182 0.0080 0.2490; neighbours 4 O at 1.53–1.54 Å
O ×18 at 0.5283 0.6840 0.9629; neighbours 1 P at 1.54 Å, 1 Mg at 2.10 Å, 2 Na at 2.68–2.96 Å, 1 La at 3.02 Å
O ×18 at 0.0800 0.6624 0.3477; neighbours 1 P at 1.53 Å, 1 Na at 2.20 Å, 1 La at 2.35 Å
O ×18 at 0.3464 0.5004 0.0880; neighbours 1 P at 1.54 Å, 1 Mg at 2.15 Å, 3 Na at 2.40–2.46 Å
O ×18 at 0.3373 0.8558 0.2588; neighbours 1 P at 1.53 Å, 3 Na at 2.44–2.96 Å, 1 La at 2.47 Å
Volume 260.4 Å³ per formula unit, formation energy -2.811 eV/atom
Same arrangement of atoms: Na4ZnLaP3O12